## Relaxed crystal structures (calculated, ±3 kJ/mol per atom)

MoC4IO4
Space group P-1 (No. 2), 40 atoms in the conventional cell
Cell: a = 8.879 Å, b = 9.267 Å, c = 10.271 Å, α = 87.71 °, β = 83.10 °, γ = 61.77 °
Mo ×2 at 0.8067 0.1301 0.9836; neighbours 4 C at 2.01–2.06 Å, 2 I at 2.76 Å
Mo ×2 at 0.8068 0.6267 0.4807; neighbours 4 C at 2.02–2.06 Å, 2 I at 2.76 Å
C ×2 at 0.8216 0.0416 0.7988; neighbours 1 O at 1.14 Å, 1 Mo at 2.06 Å
C ×2 at 0.7753 0.2211 0.1702; neighbours 1 O at 1.14 Å, 1 Mo at 2.06 Å
C ×2 at 0.5696 0.1541 0.0318; neighbours 1 O at 1.14 Å, 1 Mo at 2.01 Å
C ×2 at 0.6775 0.3534 0.9077; neighbours 1 O at 1.14 Å, 1 Mo at 2.01 Å
C ×2 at 0.8821 0.8037 0.4350; neighbours 1 O at 1.14 Å, 1 Mo at 2.06 Å
C ×2 at 0.7277 0.4538 0.5321; neighbours 1 O at 1.14 Å, 1 Mo at 2.06 Å
C ×2 at 0.6560 0.6962 0.3338; neighbours 1 O at 1.14 Å, 1 Mo at 2.02 Å
C ×2 at 0.5958 0.8016 0.5848; neighbours 1 O at 1.14 Å, 1 Mo at 2.02 Å
I ×2 at 0.9127 0.8141 0.0697; neighbours 2 Mo at 2.76 Å
I ×2 at 0.0536 0.4269 0.2848; neighbours 2 Mo at 2.76 Å
O ×2 at 0.8156 0.9985 0.6981; neighbours 1 C at 1.14 Å
O ×2 at 0.7469 0.2760 0.2732; neighbours 1 C at 1.14 Å
O ×2 at 0.4328 0.1744 0.0634; neighbours 1 C at 1.14 Å
O ×2 at 0.6008 0.4774 0.8607; neighbours 1 C at 1.14 Å
O ×2 at 0.9180 0.9054 0.4112; neighbours 1 C at 1.14 Å
O ×2 at 0.6774 0.3633 0.5630; neighbours 1 C at 1.14 Å
O ×2 at 0.5694 0.7356 0.2514; neighbours 1 C at 1.14 Å
O ×2 at 0.4756 0.9051 0.6401; neighbours 1 C at 1.14 Å
Volume 184.8 Å³ per formula unit, formation energy -689 kJ/mol

Sm2Fe2Se2O3
Space group I4/mmm (No. 139), 18 atoms in the conventional cell
Cell: a = 3.970 Å, c = 18.297 Å
Sm ×4 at 0.5000 0.5000 0.8128; neighbours 4 O at 2.29 Å, 5 Se at 3.22–3.88 Å
Fe ×4 at 0.0000 0.5000 0.0000; neighbours 2 O at 1.99 Å, 4 Se at 2.71 Å
Se ×4 at 0.0000 0.0000 0.8994; neighbours 4 Fe at 2.71 Å, 5 Sm at 3.22–3.88 Å
O ×4 at 0.0000 0.5000 0.7500; neighbours 4 Sm at 2.29 Å
O ×2 at 0.5000 0.5000 0.0000; neighbours 4 Fe at 1.99 Å
Volume 144.2 Å³ per formula unit, formation energy -1971 kJ/mol
Same arrangement of atoms: Nd2Fe2Se2O3, La2Fe2Se2O3, Ce2Mn2Se2O3, Ce2Fe2Se2O3


## Relaxed crystal structures (±0.03 eV/atom)

### SrCa7Mn7TiO24
Space group P1 (No. 1), 40 atoms in the conventional cell
Cell: a = 7.472 Å, b = 7.476 Å, c = 7.477 Å, α = 89.74 °, β = 89.91 °, γ = 89.94 °
Sr ×1; neighbours 12 O at 2.40–3.11 Å
Ca ×1; neighbours 12 O at 2.31–3.15 Å
Ca ×1; neighbours 11 O at 2.33–3.12 Å
Ca ×1; neighbours 11 O at 2.32–3.14 Å
Ca ×1; neighbours 12 O at 2.33–3.03 Å
Ca ×1; neighbours 11 O at 2.33–3.14 Å
Ca ×1; neighbours 11 O at 2.32–3.12 Å
Ca ×1; neighbours 12 O at 2.30–3.14 Å
Ti ×1; neighbours 6 O at 1.92–1.95 Å
Mn ×1; neighbours 6 O at 1.90–1.91 Å
Mn ×1; neighbours 6 O at 1.87–1.93 Å
Mn ×1; neighbours 6 O at 1.87–1.93 Å
Mn ×1; neighbours 6 O at 1.89–1.92 Å
Mn ×1; neighbours 6 O at 1.89–1.92 Å
Mn ×1; neighbours 6 O at 1.89–1.92 Å
Mn ×1; neighbours 6 O at 1.86–1.93 Å
O ×1; neighbours 2 Mn at 1.89 Å, 4 Ca at 2.31–3.01 Å
O ×1; neighbours 2 Mn at 1.89 Å, 4 Ca at 2.32–3.01 Å
O ×1; neighbours 2 Mn at 1.89 Å, 4 Ca at 2.33–2.96 Å
O ×1; neighbours 1 Mn at 1.86 Å, 1 Ti at 1.92 Å, 4 Ca at 2.36–2.92 Å
O ×1; neighbours 2 Mn at 1.91 Å, 3 Ca at 2.30–2.95 Å, 1 Sr at 2.54 Å
O ×1; neighbours 2 Mn at 1.90 Å, 3 Ca at 2.40–2.91 Å, 1 Sr at 2.40 Å
O ×1; neighbours 2 Mn at 1.91 Å, 3 Ca at 2.34–2.97 Å, 1 Sr at 2.96 Å
O ×1; neighbours 1 Mn at 1.87 Å, 1 Ti at 1.93 Å, 3 Ca at 2.37–2.96 Å, 1 Sr at 2.84 Å
O ×1; neighbours 2 Mn at 1.91 Å, 2 Ca at 2.33–2.57 Å, 1 Sr at 2.63 Å
O ×1; neighbours 1 Mn at 1.88 Å, 1 Ti at 1.95 Å, 3 Ca at 2.37–2.60 Å, 1 Sr at 3.08 Å
O ×1; neighbours 2 Mn at 1.91 Å, 3 Ca at 2.33–2.61 Å
O ×1; neighbours 1 Mn at 1.87 Å, 1 Ti at 1.92 Å, 4 Ca at 2.36–3.14 Å
O ×1; neighbours 2 Mn at 1.92 Å, 3 Ca at 2.33–3.12 Å, 1 Sr at 2.62 Å
O ×1; neighbours 2 Mn at 1.91–1.93 Å, 3 Ca at 2.34–2.60 Å, 1 Sr at 3.11 Å
O ×1; neighbours 2 Mn at 1.90 Å, 4 Ca at 2.33–3.12 Å
O ×1; neighbours 2 Mn at 1.90 Å, 3 Ca at 2.34–2.59 Å
O ×1; neighbours 2 Mn at 1.90 Å, 4 Ca at 2.33–3.15 Å
O ×1; neighbours 2 Mn at 1.91–1.93 Å, 3 Ca at 2.34–3.14 Å, 1 Sr at 2.64 Å
O ×1; neighbours 1 Mn at 1.87 Å, 1 Ti at 1.92 Å, 4 Ca at 2.36–3.14 Å
O ×1; neighbours 1 Mn at 1.87 Å, 1 Ti at 1.93 Å, 1 Sr at 2.43 Å, 3 Ca at 2.58–3.02 Å
O ×1; neighbours 2 Mn at 1.90 Å, 4 Ca at 2.32–3.13 Å
O ×1; neighbours 2 Mn at 1.91–1.92 Å, 3 Ca at 2.33–3.12 Å, 1 Sr at 2.64 Å
O ×1; neighbours 2 Mn at 1.90 Å, 3 Ca at 2.35–2.59 Å
O ×1; neighbours 2 Mn at 1.90 Å, 1 Sr at 2.42 Å, 3 Ca at 2.54–3.03 Å
Volume 417.7 Å³ per formula unit, formation energy -2.649 eV/atom

### ZnC2N6Cl2O2
Space group P1 (No. 1), 26 atoms in the conventional cell
Cell: a = 3.739 Å, b = 10.022 Å, c = 13.530 Å, α = 107.77 °, β = 90.23 °, γ = 90.22 °
Zn ×1; neighbours 3 Cl at 2.13–2.29 Å, 1 O at 2.30 Å
Zn ×1; neighbours 3 Cl at 2.13–2.29 Å, 1 O at 2.29 Å
C ×1; neighbours 1 O at 1.16 Å, 1 N at 1.23 Å
C ×1; neighbours 1 O at 1.18 Å, 1 N at 1.21 Å
C ×1; neighbours 1 O at 1.18 Å, 1 N at 1.21 Å
C ×1; neighbours 1 O at 1.16 Å, 1 N at 1.23 Å
N ×1; neighbours 1 N at 1.10 Å
N ×1; neighbours 1 N at 1.10 Å
N ×1; neighbours 1 N at 1.10 Å
N ×1; neighbours 1 N at 1.10 Å
N ×1; neighbours 1 N at 1.10 Å
N ×1; neighbours 1 N at 1.10 Å
N ×1; neighbours 1 N at 1.10 Å
N ×1; neighbours 1 N at 1.10 Å
N ×1; neighbours 1 C at 1.23 Å, 1 N at 1.37 Å
N ×1; neighbours 1 C at 1.21 Å, 1 N at 1.37 Å
N ×1; neighbours 1 C at 1.21 Å, 1 N at 1.37 Å
N ×1; neighbours 1 C at 1.23 Å, 1 N at 1.37 Å
Cl ×1; neighbours 1 Zn at 2.13 Å
Cl ×1; neighbours 2 Zn at 2.28 Å
Cl ×1; neighbours 2 Zn at 2.28 Å
Cl ×1; neighbours 1 Zn at 2.13 Å
O ×1; neighbours 1 C at 1.16 Å
O ×1; neighbours 1 C at 1.18 Å, 1 Zn at 2.29 Å
O ×1; neighbours 1 C at 1.18 Å, 1 Zn at 2.30 Å
O ×1; neighbours 1 C at 1.16 Å
Volume 241.4 Å³ per formula unit, formation energy -0.339 eV/atom